## Crystal structures (calculated, ±3 kJ/mol per atom)

LiFe8O14F2
Space group P1 (No. 1), 25 atoms in the conventional cell
Cell: a = 4.613 Å, b = 4.668 Å, c = 11.467 Å, α = 89.87 °, β = 89.75 °, γ = 89.46 °
Li ×1 at 0.4988 0.0037 0.7537; neighbours 6 O at 1.82–2.08 Å
Fe ×1 at 0.0059 0.0068 0.9929; neighbours 5 O at 1.91–2.06 Å, 1 F at 2.00 Å
Fe ×1 at 0.9979 0.0027 0.7486; neighbours 6 O at 1.83–2.03 Å
Fe ×1 at 0.0262 0.9735 0.4990; neighbours 5 O at 1.90–2.00 Å, 1 F at 2.11 Å
Fe ×1 at 0.0057 0.0143 0.2521; neighbours 5 O at 1.79–2.02 Å, 1 F at 2.01 Å
Fe ×1 at 0.5020 0.5027 0.8766; neighbours 6 O at 1.84–2.05 Å
Fe ×1 at 0.4998 0.5199 0.3631; neighbours 5 O at 1.90–2.09 Å, 1 F at 2.08 Å
Fe ×1 at 0.4751 0.4778 0.1222; neighbours 5 O at 1.82–1.95 Å, 1 F at 2.16 Å
Fe ×1 at 0.4904 0.5057 0.6264; neighbours 5 O at 1.88–2.07 Å, 1 F at 2.03 Å
O ×1 at 0.2143 0.1710 0.8656; neighbours 3 Fe at 1.86–2.05 Å, 1 Li at 1.99 Å
O ×1 at 0.2016 0.1868 0.3658; neighbours 3 Fe at 1.79–2.09 Å
O ×1 at 0.1845 0.1777 0.1264; neighbours 3 Fe at 1.83–1.95 Å
O ×1 at 0.2193 0.1665 0.6325; neighbours 3 Fe at 1.84–2.03 Å, 1 Li at 2.04 Å
O ×1 at 0.2970 0.6722 0.9974; neighbours 3 Fe at 1.85–2.05 Å
O ×1 at 0.2888 0.6748 0.7570; neighbours 1 Li at 1.82 Å, 3 Fe at 1.87–2.03 Å
O ×1 at 0.3085 0.6743 0.4965; neighbours 3 Fe at 1.88–1.90 Å
O ×1 at 0.2940 0.6868 0.2358; neighbours 3 Fe at 1.82–2.02 Å
O ×1 at 0.6911 0.3211 0.9978; neighbours 3 Fe at 1.84–2.06 Å
O ×1 at 0.7104 0.3316 0.7552; neighbours 1 Li at 1.82 Å, 3 Fe at 1.87–2.02 Å
O ×1 at 0.6909 0.3139 0.2379; neighbours 3 Fe at 1.82–2.01 Å
O ×1 at 0.7848 0.8350 0.8668; neighbours 3 Fe at 1.85–2.04 Å, 1 Li at 2.01 Å
O ×1 at 0.7887 0.8327 0.6328; neighbours 3 Fe at 1.83–2.07 Å, 1 Li at 2.08 Å
O ×1 at 0.8091 0.8211 0.3657; neighbours 3 Fe at 1.83–2.01 Å
F ×1 at 0.7211 0.3124 0.4973; neighbours 3 Fe at 2.03–2.11 Å
F ×1 at 0.7939 0.8151 0.1236; neighbours 3 Fe at 2.00–2.16 Å
Volume 246.9 Å³ per formula unit, formation energy -3690 kJ/mol

LiFePO4F
Space group Pnna (No. 52), 64 atoms in the conventional cell
Cell: a = 12.701 Å, b = 10.509 Å, c = 6.241 Å
Li ×4 at 0.6434 0.7500 0.7500; neighbours 4 O at 1.96–2.05 Å
Li ×4 at 0.5000 0.0000 0.0000; neighbours 2 F at 2.00 Å, 2 O at 2.23 Å
Fe ×4 at 0.6377 0.2500 0.7500; neighbours 4 O at 1.91–1.96 Å, 2 F at 2.04 Å
Fe ×4 at 0.5000 0.5000 0.0000; neighbours 4 O at 1.94–2.01 Å, 2 F at 1.99 Å
P ×4 at 0.7500 0.0000 0.5838; neighbours 4 O at 1.53–1.55 Å
P ×4 at 0.5632 0.2500 0.2500; neighbours 4 O at 1.50–1.56 Å
O ×8 at 0.7472 0.3804 0.7722; neighbours 1 P at 1.55 Å, 1 Li at 1.96 Å, 1 Fe at 1.96 Å
O ×8 at 0.6505 0.5064 0.0532; neighbours 1 P at 1.53 Å, 1 Fe at 1.94 Å
O ×8 at 0.6301 0.2304 0.0539; neighbours 1 P at 1.50 Å, 1 Fe at 1.91 Å
O ×8 at 0.5135 0.8647 0.7264; neighbours 1 P at 1.56 Å, 1 Fe at 2.01 Å, 2 Li at 2.05–2.23 Å
F ×8 at 0.5216 0.1154 0.7484; neighbours 2 Fe at 1.99–2.04 Å, 1 Li at 2.00 Å
Volume 104.1 Å³ per formula unit, formation energy -1868 kJ/mol